Polymorphs of Ba2Sr3CaMg2Si4O16 (calculated, from a machine-learned potential, ±18 kJ/mol)

1) Pm, 356.6 Å³ per formula unit, energy above the lowest 0.9 kJ/mol
   Ba: 12 O at 2.76–3.15 Å
   Sr: 10 O at 2.35–2.77 Å
   Ca: 10 O at 2.28–2.82 Å
   Mg: 6 O at 2.04–2.08 Å
   Si: 4 O at 1.59–1.64 Å
   O: 1 Si at 1.59–1.64 Å, 0 to 1 Mg at 2.04–2.08 Å, 0 to 3 Sr at 2.35–2.77 Å, 1 to 3 Ba at 2.76–3.15 Å, 0 to 2 Ca at 2.28–2.82 Å

2) P3m1, 356.5 Å³ per formula unit, energy above the lowest 0.0 kJ/mol
   Ba: 12 O at 2.75–3.15 Å
   Sr: 10 O at 2.33–2.80 Å
   Ca: 10 O at 2.26–2.76 Å
   Mg: 6 O at 2.05–2.07 Å
   Si: 4 O at 1.59–1.64 Å
   O: 1 Si at 1.59–1.64 Å, 0 to 2 Ca at 2.26–2.76 Å, 1 to 3 Ba at 2.75–3.15 Å, 0 to 3 Sr at 2.33–2.80 Å, 0 to 1 Mg at 2.05–2.07 Å


Ba4Sr2Co4J2O15, J = La, Nd, Sm, Gd and Dy, space group Cc (No. 9) (±0.03 eV/atom)

- Ba4Sr2Co4La2O15: a 11.644 Å, b 20.135 Å, c 6.856 Å, β 90.0 °, volume per formula unit 401.8 Å³, J–O distance 2.37 Å, formation energy from the elements -2.571 eV/atom
- Ba4Sr2Co4Nd2O15: a 11.582 Å, b 19.972 Å, c 6.799 Å, β 90.1 °, volume per formula unit 393.2 Å³, J–O distance 2.31 Å, formation energy from the elements -2.579 eV/atom
- Ba4Sr2Co4Sm2O15: a 11.558 Å, b 19.906 Å, c 6.775 Å, β 90.2 °, volume per formula unit 389.7 Å³, J–O distance 2.29 Å, formation energy from the elements -2.580 eV/atom
- Ba4Sr2Co4Gd2O15: a 11.546 Å, b 19.861 Å, c 6.754 Å, β 90.3 °, volume per formula unit 387.2 Å³, J–O distance 2.30 Å, formation energy from the elements -2.585 eV/atom
- Ba4Sr2Co4Dy2O15: a 11.524 Å, b 19.799 Å, c 6.733 Å, β 90.4 °, volume per formula unit 384.0 Å³, J–O distance 2.26 Å, formation energy from the elements -2.594 eV/atom


Polymorphs of BaSr3 (±7 meV/atom)

1) Fm-3m, 220.2 Å³ per formula unit, relative energy 1 meV/atom
   Ba: 14 Sr at 4.15–4.79 Å
   Sr: 4 Ba at 4.15 Å, 10 Sr at 4.15–4.79 Å
   Sr: 8 Sr at 4.15 Å, 6 Ba at 4.79 Å

2) P6_3/mmc, 228.2 Å³ per formula unit, relative energy 2 meV/atom
   Ba: 12 Sr at 4.31–4.34 Å
   Sr: 8 Sr at 4.30–4.33 Å, 4 Ba at 4.31–4.34 Å

3) I4/mmm, 227.4 Å³ per formula unit, relative energy 0 meV/atom
   Ba: 12 Sr at 4.31–4.33 Å
   Sr: 4 Ba at 4.31 Å, 8 Sr at 4.31–4.33 Å
   Sr: 8 Sr at 4.31 Å, 4 Ba at 4.33 Å


Polymorphs of BaSr3Co4O12

A) Pmm2, 239.8 Å³ per formula unit, energy above the lowest 7 meV/atom
   Ba: 12 O at 2.72–2.90 Å
   Sr: 12 O at 2.66–2.92 Å
   Co: 6 O at 1.86 Å, 2 Co at 2.33–2.35 Å
   O: 2 Co at 1.86 Å, 2 to 4 Sr at 2.66–2.92 Å, 0 to 2 Ba at 2.72–2.90 Å
B) Pm, 242.7 Å³ per formula unit, energy above the lowest 0 meV/atom
   Ba: 12 O at 2.68–3.22 Å
   Sr: 12 O at 2.53–3.26 Å
   Co: 6 O at 1.85–1.89 Å, 2 Co at 2.36–2.39 Å
   O: 2 Co at 1.85–1.89 Å, 0 to 2 Ba at 2.68–3.22 Å, 2 to 4 Sr at 2.53–3.26 Å


BaSrCu3EO7, E = Pr, Nd, Sm and Eu, space group Pmm2 (No. 25) (±3 kJ/mol per atom)

compound: BaSrCu3PrO7, BaSrCu3NdO7, BaSrCu3SmO7, BaSrCu3EuO7
a (Å): 3.787, 3.783, 3.771, 3.767
b (Å): 3.882, 3.876, 3.867, 3.861
c (Å): 11.561, 11.555, 11.527, 11.529
E–O distance (Å): 2.42, 2.41, 2.39, 2.39
formation energy from the elements (kJ/mol): -2608, -2612, -2618, -2523


Polymorphs of BaSr4Fe5O10 (±3 kcal/mol)

A) P4/mmm, 279.6 Å³ per formula unit, relative energy 0.0 kcal/mol; a = 3.989 Å, c = 17.571 Å
   Ba: 8 O at 2.78 Å
   Sr: 8 O at 2.61–2.64 Å
   Fe: 4 O at 1.99 Å
   O: 2 Fe at 1.99 Å, 2 to 4 Sr at 2.61–2.64 Å, 0 to 2 Ba at 2.78 Å
B) P2/m, 279.9 Å³ per formula unit, relative energy 2.5 kcal/mol; a = 5.329 Å, b = 3.986 Å, c = 13.213 Å, β = 94.3 °
   Ba: 8 O at 2.66–2.78 Å
   Sr: 8 O at 2.59–2.70 Å
   Fe: 4 O at 1.99 Å
   O: 2 Fe at 1.99 Å, 2 to 4 Sr at 2.59–2.70 Å, 0 to 2 Ba at 2.66–2.78 Å


Polymorphs of BaSrFe4O8 (±2 kcal/mol)

A) P1, 214.5 Å³ per formula unit, energy above the lowest 12.1 kcal/mol
   Ba: 9 O at 2.65–3.53 Å
   Sr: 7 O at 2.52–2.98 Å
   Fe: 4 O at 1.85–1.89 Å
   O: 2 Fe at 1.85–1.89 Å, 0 to 3 Ba at 2.65–3.53 Å, 0 to 2 Sr at 2.52–2.98 Å

B) Cmc2_1, 204.4 Å³ per formula unit, energy above the lowest 4.2 kcal/mol
   Ba: 10 O at 2.65–3.04 Å
   Sr: 7 O at 2.53–2.93 Å
   Fe: 4 O at 1.83–1.88 Å
   O: 2 Fe at 1.83–1.88 Å, 1 to 3 Ba at 2.65–3.04 Å, 0 to 1 Sr at 2.53–2.93 Å

C) P-31m, 205.7 Å³ per formula unit, energy above the lowest 0.0 kcal/mol
   Ba: 12 O at 2.97–3.14 Å
   Sr: 6 O at 2.49 Å
   Fe: 4 O at 1.84–1.87 Å
   O: 2 Fe at 1.84–1.87 Å, 0 to 1 Sr at 2.49 Å, 1 to 3 Ba at 2.97–3.14 Å


Polymorphs of BaSrMg14O16 (±7 meV/atom)

A) Amm2, 344.8 Å³ per formula unit, relative energy 61 meV/atom
   Ba: 8 O at 2.34–3.30 Å
   Sr: 8 O at 2.24–3.33 Å
   Mg: 5 to 6 O at 1.94–2.50 Å
   O: 2 to 6 Mg at 1.94–2.50 Å, 0 to 2 Sr at 2.24–3.33 Å, 0 to 2 Ba at 2.34–3.30 Å
B) Pm, 367.8 Å³ per formula unit, relative energy 0 meV/atom
   Ba: 9 O at 2.51–3.58 Å
   Sr: 5 O at 2.35–2.83 Å
   Mg: 4 to 6 O at 1.91–2.52 Å
   O: 2 to 6 Mg at 1.91–2.52 Å, 0 to 2 Sr at 2.35–2.83 Å, 0 to 2 Ba at 2.51–3.58 Å


Polymorphs of BaSrMg6O8 (±10 kJ/mol)

1) P1, 220.9 Å³ per formula unit, relative energy 0.0 kJ/mol; a = 4.114 Å, b = 4.114 Å, c = 13.063 Å, α = 91.4 °, β = 92.2 °, γ = 90.0 °
   Ba: 5 O at 2.49–2.73 Å
   Sr: 5 O at 2.37–2.51 Å
   Mg: 5 O at 1.99–2.14 Å
   O: 3 to 5 Mg at 1.99–2.14 Å, 0 to 2 Ba at 2.49–2.73 Å, 0 to 2 Sr at 2.37–2.51 Å

2) P4mm, 196.8 Å³ per formula unit, relative energy 99.1 kJ/mol; a = 4.404 Å, c = 10.148 Å
   Ba: 6 O at 2.43–3.22 Å
   Sr: 6 O at 2.26–3.10 Å
   Mg: 5 to 6 O at 1.93–2.48 Å
   O: 1 to 6 Mg at 1.93–2.48 Å, 0 to 2 Sr at 2.26–3.10 Å, 0 to 2 Ba at 2.43–3.22 Å


Crystal structure (±0.05 eV/atom)

### SrC2
Space group I4/mmm (No. 139), 6 atoms in the conventional cell
Cell: a = 4.072 Å, c = 6.784 Å
Sr ×2 at 0.0000 0.0000 0.0000; neighbours 10 C at 2.76–2.95 Å, 12 Sr at 4.07–4.45 Å
C ×4 at 0.5000 0.5000 0.9073; neighbours 1 C at 1.26 Å, 5 Sr at 2.76–2.95 Å
Volume 56.3 Å³ per formula unit, formation energy -0.192 eV/atom
Same arrangement of atoms: PrC2, GdC2, SmC2, TbC2